## Crystal structures (computed, machine-learned potential, ±1.2 kcal/mol per atom)

Tb3Se2ClO8
Space group Pnma (No. 62), 56 atoms in the conventional cell
Cell: a = 5.308 Å, b = 15.280 Å, c = 10.708 Å
Tb ×8; neighbours 7 O at 2.19–2.61 Å, 1 Cl at 3.02 Å
Tb ×4; neighbours 6 O at 2.24–2.43 Å, 2 Cl at 2.80–3.28 Å
Se ×8; neighbours 3 O at 1.69–1.71 Å
Cl ×4; neighbours 4 Tb at 2.80–3.28 Å
O ×8; neighbours 1 Se at 1.71 Å, 2 Tb at 2.34–2.35 Å
O ×8; neighbours 1 Se at 1.69 Å, 2 Tb at 2.43–2.61 Å
O ×8; neighbours 1 Se at 1.70 Å, 2 Tb at 2.44–2.48 Å
O ×8; neighbours 4 Tb at 2.19–2.28 Å
Volume 217.1 Å³ per formula unit, formation energy -853 kcal/mol

TbIrGe2
Space group Immm (No. 71), 32 atoms in the conventional cell
Cell: a = 4.252 Å, b = 8.788 Å, c = 15.954 Å
Tb ×4; neighbours 9 Ge at 2.93–3.45 Å, 6 Ir at 3.21–3.23 Å, 4 Tb at 3.92–4.25 Å
Tb ×4; neighbours 4 Ir at 3.15 Å, 10 Ge at 3.25–3.34 Å, 6 Tb at 3.92–4.52 Å
Ge ×8; neighbours 3 Ir at 2.45–2.60 Å, 1 Ge at 2.70 Å, 4 Tb at 2.93–3.33 Å
Ge ×4; neighbours 1 Ge at 2.44 Å, 2 Ir at 2.46 Å, 6 Tb at 2.96–3.25 Å
Ge ×4; neighbours 2 Ir at 2.44 Å, 1 Ge at 2.49 Å, 5 Tb at 3.34–3.45 Å
Ir ×8; neighbours 5 Ge at 2.44–2.60 Å, 5 Tb at 3.15–3.23 Å
Volume 74.5 Å³ per formula unit, formation energy -80 kcal/mol